## Relaxed crystal structure (computed, ±0.03 eV per atom)

### Mg2SnTa2O8
Space group C2/c (No. 15), 52 atoms in the conventional cell
Cell: a = 20.655 Å, b = 5.941 Å, c = 5.245 Å, β = 92.17 °
Mg ×8 at 0.2702 0.1421 0.7568
Ta ×8 at 0.1272 0.1684 0.7303
Sn ×4 at 0.5000 0.1931 0.7500
O ×8 at 0.0839 0.0845 0.0352
O ×8 at 0.0698 0.3844 0.6166
O ×8 at 0.1910 0.1089 0.4459
O ×8 at 0.1968 0.6458 0.3771
Volume 160.8 Å³ per formula unit, formation energy -36.47 eV per formula unit